## Crystal structure (computed, ±0.05 eV per atom)

Eu2SiN3
Space group Cmce (No. 64), 48 atoms in the conventional cell
Cell: a = 5.394 Å, b = 10.564 Å, c = 11.585 Å
Eu ×8 at 0.0000 0.4541 0.8542; neighbours 7 N at 2.53–3.04 Å
Eu ×8 at 0.5000 0.3562 0.0765; neighbours 7 N at 2.39–2.74 Å
Si ×8 at 0.5000 0.2630 0.8363; neighbours 4 N at 1.73–1.76 Å
N ×8 at 0.5000 0.4244 0.8730; neighbours 1 Si at 1.76 Å, 5 Eu at 2.39–2.72 Å
N ×8 at 0.2500 0.2225 0.7500; neighbours 2 Si at 1.73 Å, 4 Eu at 2.56–3.04 Å
N ×8 at 0.5000 0.1664 0.9571; neighbours 1 Si at 1.73 Å, 5 Eu at 2.44–2.74 Å
Volume 82.5 Å³ per formula unit, formation energy -8.11 eV per formula unit